Crystal structures (computed, machine-learned potential, ±5 kJ/mol per atom)

FeO2F
Space group C2/c (No. 15), 16 atoms in the conventional cell
Cell: a = 8.336 Å, b = 4.763 Å, c = 4.738 Å, β = 115.14 °
Fe ×4; neighbours 2 F at 1.93 Å, 4 O at 2.00 Å
O ×8; neighbours 1 O at 1.45 Å, 2 Fe at 2.00 Å
F ×4; neighbours 2 Fe at 1.93 Å
Volume 42.6 Å³ per formula unit, formation energy -516 kJ/mol

---

BaMn2TiSi2O10
Space group P-1 (No. 2), 32 atoms in the conventional cell
Cell: a = 5.318 Å, b = 6.929 Å, c = 10.604 Å, α = 92.03 °, β = 94.93 °, γ = 91.05 °
Ba ×2; neighbours 10 O at 2.62–3.11 Å
Ti ×2; neighbours 6 O at 1.72–2.11 Å
Mn ×2; neighbours 6 O at 1.87–2.35 Å
Mn ×1; neighbours 6 O at 1.85–2.23 Å
Mn ×1; neighbours 6 O at 1.92–2.47 Å
Si ×2; neighbours 4 O at 1.61–1.64 Å
Si ×2; neighbours 4 O at 1.59–1.64 Å
O ×2; neighbours 1 Si at 1.63 Å, 3 Mn at 1.95–2.35 Å
O ×2; neighbours 1 Si at 1.64 Å, 2 Mn at 1.92–1.96 Å
O ×2; neighbours 3 Mn at 1.91–2.07 Å
O ×2; neighbours 1 Ti at 1.72 Å, 3 Ba at 2.62–3.04 Å
O ×2; neighbours 2 Mn at 1.85 Å, 1 Ti at 2.11 Å
O ×2; neighbours 2 Si at 1.62–1.64 Å, 2 Ba at 3.07–3.11 Å
O ×2; neighbours 1 Si at 1.61 Å, 1 Ti at 2.00 Å, 2 Ba at 2.71–2.86 Å
O ×2; neighbours 1 Si at 1.59 Å, 1 Ti at 2.00 Å, 1 Mn at 2.34 Å
O ×2; neighbours 1 Si at 1.61 Å, 1 Ti at 1.98 Å, 2 Ba at 2.83–2.96 Å
O ×2; neighbours 1 Si at 1.61 Å, 1 Ti at 2.00 Å, 1 Mn at 2.47 Å, 1 Ba at 3.06 Å
Volume 194.5 Å³ per formula unit, formation energy -4465 kJ/mol

---

ScVTc2
Space group F-43m (No. 216), 16 atoms in the conventional cell
Cell: a = 6.240 Å
Sc ×4; neighbours 10 Tc at 2.70–3.12 Å, 4 V at 2.70 Å
V ×4; neighbours 4 Sc at 2.70 Å, 10 Tc at 2.70–3.12 Å
Tc ×4; neighbours 4 V at 2.70 Å, 4 Tc at 2.70 Å, 6 Sc at 3.12 Å
Tc ×4; neighbours 4 Tc at 2.70 Å, 4 Sc at 2.70 Å, 6 V at 3.12 Å
Volume 60.7 Å³ per formula unit, formation energy -28 kJ/mol

Crystal structures (±0.7 kcal/mol per atom)

FeOF
Space group Pm (No. 6), 36 atoms in the conventional cell
Cell: a = 9.266 Å, b = 3.025 Å, c = 13.887 Å, β = 90.30 °
Fe ×1 at 0.0131 0.5000 0.0051
Fe ×1 at 0.9905 0.5000 0.3468
Fe ×1 at 0.0238 0.5000 0.6584
Fe ×1 at 0.2119 0.0000 0.1782
Fe ×1 at 0.2335 0.0000 0.4944
Fe ×1 at 0.2941 0.0000 0.8289
Fe ×1 at 0.5154 0.5000 0.3318
Fe ×1 at 0.4942 0.5000 0.0039
Fe ×1 at 0.5188 0.5000 0.6619
Fe ×1 at 0.7190 0.0000 0.1640
Fe ×1 at 0.7341 0.0000 0.4917
Fe ×1 at 0.7447 0.0000 0.8227
O ×1 at 0.0802 0.0000 0.2719
O ×1 at 0.1123 0.0000 0.6079
O ×1 at 0.1469 0.5000 0.1002
O ×1 at 0.1493 0.5000 0.4377
O ×1 at 0.3577 0.5000 0.9036
O ×1 at 0.4113 0.0000 0.7259
O ×1 at 0.5874 0.0000 0.2641
O ×1 at 0.6110 0.0000 0.6013
O ×1 at 0.6457 0.5000 0.0938
O ×1 at 0.6417 0.5000 0.4348
O ×1 at 0.6632 0.5000 0.7707
O ×1 at 0.8904 0.0000 0.4032
F ×1 at 0.0961 0.0000 0.9318
F ×1 at 0.1557 0.5000 0.7751
F ×1 at 0.3387 0.5000 0.2339
F ×1 at 0.3567 0.5000 0.5573
F ×1 at 0.3972 0.0000 0.0704
F ×1 at 0.3937 0.0000 0.3941
F ×1 at 0.6034 0.0000 0.9357
F ×1 at 0.8387 0.5000 0.2235
F ×1 at 0.8561 0.5000 0.9025
F ×1 at 0.8568 0.5000 0.5734
F ×1 at 0.8988 0.0000 0.0606
F ×1 at 0.9181 0.0000 0.7387
Volume 32.4 Å³ per formula unit, formation energy -142 kcal/mol

---

Fe4O3F5
Space group P1 (No. 1), 24 atoms in the conventional cell
Cell: a = 4.639 Å, b = 7.665 Å, c = 7.687 Å, α = 104.95 °, β = 91.53 °, γ = 91.68 °
Fe ×1 at 0.5140 0.8808 0.6440
Fe ×1 at 0.4688 0.6144 0.8490
Fe ×1 at 0.4937 0.3743 0.1211
Fe ×1 at 0.5660 0.1350 0.3873
Fe ×1 at 0.9929 0.7665 0.2531
Fe ×1 at 0.9993 0.4994 0.4930
Fe ×1 at 0.0122 0.2468 0.7517
Fe ×1 at 0.9573 0.9856 0.0087
O ×1 at 0.7939 0.9806 0.2237
O ×1 at 0.6983 0.8343 0.8472
O ×1 at 0.6974 0.3583 0.3420
O ×1 at 0.7011 0.0957 0.6077
O ×1 at 0.2881 0.6512 0.6395
O ×1 at 0.3098 0.4029 0.9054
F ×1 at 0.7991 0.4734 0.7144
F ×1 at 0.7892 0.7216 0.4723
F ×1 at 0.7971 0.2183 0.9825
F ×1 at 0.7086 0.5953 0.0923
F ×1 at 0.2919 0.1513 0.1495
F ×1 at 0.3043 0.9091 0.4111
F ×1 at 0.2011 0.0192 0.7944
F ×1 at 0.1998 0.5297 0.2722
F ×1 at 0.2134 0.7805 0.0257
F ×1 at 0.2028 0.2758 0.5124
Volume 131.9 Å³ per formula unit, formation energy -595 kcal/mol

---

Fe10O9F11
Space group P1 (No. 1), 30 atoms in the conventional cell
Cell: a = 4.627 Å, b = 4.635 Å, c = 15.212 Å, α = 90.23 °, β = 90.25 °, γ = 93.04 °
Fe ×1 at 0.9934 0.9920 0.9985
Fe ×1 at 0.0049 0.0032 0.2017
Fe ×1 at 0.9768 0.9560 0.4078
Fe ×1 at 0.0528 0.0011 0.5996
Fe ×1 at 0.0368 0.0145 0.7921
Fe ×1 at 0.4991 0.4972 0.1001
Fe ×1 at 0.4717 0.5208 0.4984
Fe ×1 at 0.5154 0.5070 0.2916
Fe ×1 at 0.4614 0.5082 0.7014
Fe ×1 at 0.4900 0.4818 0.9087
O ×1 at 0.1918 0.8041 0.4996
O ×1 at 0.2026 0.8140 0.7000
O ×1 at 0.2933 0.2897 0.0019
O ×1 at 0.3002 0.2971 0.2007
O ×1 at 0.3146 0.3192 0.5986
O ×1 at 0.3139 0.3169 0.8033
O ×1 at 0.7004 0.6953 0.9995
O ×1 at 0.7077 0.7022 0.1983
O ×1 at 0.6792 0.6767 0.3982
F ×1 at 0.1952 0.8025 0.1001
F ×1 at 0.1917 0.7989 0.3028
F ×1 at 0.1981 0.8051 0.8975
F ×1 at 0.2798 0.2885 0.3970
F ×1 at 0.7026 0.7181 0.6011
F ×1 at 0.7087 0.7124 0.8014
F ×1 at 0.8039 0.1912 0.1001
F ×1 at 0.7958 0.1977 0.5004
F ×1 at 0.8016 0.1840 0.3039
F ×1 at 0.8089 0.1914 0.8962
F ×1 at 0.8078 0.2132 0.6995
Volume 325.8 Å³ per formula unit, formation energy -1459 kcal/mol

Polymorphs of Li2Fe4OF8 (±2 kcal/mol)

1) Cc, 174.2 Å³ per formula unit, energy above the lowest 13.4 kcal/mol; a = 14.950 Å, b = 8.881 Å, c = 10.533 Å, β = 94.8 °
   Li: 3 to 6 F at 1.84–2.32 Å, 0 to 2 O at 1.98–2.06 Å
   Fe: 0 to 2 O at 1.85–2.05 Å, 2 to 6 F at 1.87–2.34 Å
   O: 3 Fe at 1.85–2.05 Å, 1 Li at 1.98–2.06 Å
   F: 0 to 2 Li at 1.84–2.32 Å, 1 to 3 Fe at 1.87–2.34 Å

2) Cc, 165.5 Å³ per formula unit, energy above the lowest 0.0 kcal/mol; a = 9.217 Å, b = 5.130 Å, c = 14.004 Å, β = 91.5 °
   Li: 3 to 6 F at 1.91–2.12 Å, 0 to 1 O at 1.96 Å
   Fe: 0 to 1 O at 1.90–1.96 Å, 5 to 6 F at 1.96–2.31 Å
   O: 3 Fe at 1.90–1.96 Å, 1 Li at 1.96 Å
   F: 1 to 2 Li at 1.91–2.12 Å, 2 to 3 Fe at 1.96–2.31 Å

3) P-1, 193.3 Å³ per formula unit, energy above the lowest 13.2 kcal/mol; a = 6.313 Å, b = 7.921 Å, c = 8.997 Å, α = 67.9 °, β = 69.9 °, γ = 74.6 °
   Li: 4 F at 1.82–1.90 Å
   Fe: 3 to 5 F at 1.96–2.09 Å, 1 to 2 O at 2.00–2.19 Å
   O: 5 Fe at 2.00–2.19 Å
   F: 1 Li at 1.82–1.90 Å, 2 Fe at 1.96–2.09 Å

Z3FeF6, Z = K, Rb and Cs, space group Fm-3m (No. 225) (±0.7 kcal/mol per atom)

compound  a (Å)  Z–F distance (Å)  energy of formation (kcal/mol)
K3FeF6    8.729  2.44              -667
Rb3FeF6   9.024  2.59              -666
Cs3FeF6   9.391  2.76              -670